# Sc3J (P6_3/mmc), J = Al, Ga and Tl (computed, machine-learned potential, ±0.05 eV per atom)

compound  a (Å)  c (Å)  volume per formula unit (Å³)  J–Sc distance (Å)  formation energy from the elements (eV per formula unit)
Sc3Al     6.315  5.026  86.8                          3.08               -1.10
Sc3Ga     6.257  4.970  84.3                          3.04               -1.37
Sc3Tl     6.374  5.175  91.0                          3.17               -1.14

# Sc polymorphs (±7 meV/atom)

a) P6/mmm, 24.5 Å³ per formula unit, energy above the lowest 66 meV/atom; a = 5.137 Å, c = 3.220 Å
   Sc (0.667, 0.333, 0.500): 11 Sc at 2.97–3.37 Å
   Sc (0.000, 0.000, 0.000): 14 Sc at 3.22–3.37 Å

b) P6_3/mmc, 24.7 Å³ per formula unit, energy above the lowest 0 meV/atom; a = 3.312 Å, c = 5.190 Å
   Sc (0.333, 0.667, 0.250): 12 Sc at 3.22–3.31 Å

c) Im-3m, 25.0 Å³ per formula unit, energy above the lowest 100 meV/atom; a = 3.682 Å
   Sc (0.000, 0.000, 0.000): 14 Sc at 3.19–3.68 Å

d) R-3m, 24.8 Å³ per formula unit, energy above the lowest 39 meV/atom; a = 3.288 Å, c = 47.615 Å
   Sc (0.333, 0.667, 0.167): 12 Sc at 3.25–3.29 Å
   Sc (0.000, 0.000, 0.000): 12 Sc at 3.28 Å
   Sc (0.667, 0.333, 0.111): 12 Sc at 3.24–3.29 Å
   Sc (0.333, 0.667, 0.056): 12 Sc at 3.24–3.29 Å

# Sc2RAg (Fm-3m), R = Os, Ir, Pt and Hg (±0.05 eV per atom)

compound  a (Å)  volume per formula unit (Å³)  R–Sc distance (Å)  formation energy (eV per formula unit)
Sc2OsAg   6.558  70.5                          2.84               -1.30
Sc2IrAg   6.574  71.0                          2.85               -2.55
Sc2PtAg   6.639  73.1                          2.87               -3.01
Sc2HgAg   6.863  80.8                          2.97               -1.72

# Sc2AgZn polymorphs (±0.6 kcal/mol)

A) P4/mmm, 76.7 Å³ per formula unit, relative energy 0.0 kcal/mol; a = 4.766 Å, c = 3.376 Å
   Sc (0.000, 0.500, 0.000): 4 Ag at 2.92 Å, 4 Zn at 2.92 Å, 6 Sc at 3.37 Å
   Zn (0.000, 0.000, 0.500): 8 Sc at 2.92 Å
   Ag (0.500, 0.500, 0.500): 8 Sc at 2.92 Å, 2 Ag at 3.38 Å

B) Fm-3m, 76.8 Å³ per formula unit, relative energy 0.7 kcal/mol; a = 6.749 Å
   Sc (0.750, 0.750, 0.750): 4 Zn at 2.92 Å, 4 Ag at 2.92 Å, 6 Sc at 3.37 Å
   Zn (0.500, 0.000, 0.000): 8 Sc at 2.92 Å
   Ag (0.500, 0.500, 0.000): 8 Sc at 2.92 Å